Crystal structures (calculated, machine-learned potential, ±1.2 kcal/mol per atom)

### Sm3Ti3Se2O8
Space group P2_1/m (No. 11), 32 atoms in the conventional cell
Cell: a = 9.716 Å, b = 3.877 Å, c = 13.311 Å, β = 111.15 °
Sm ×2 at 0.5862 0.7500 0.4153; neighbours 4 O at 2.35–2.41 Å, 4 Se at 3.02–3.04 Å
Sm ×2 at 0.5905 0.2500 0.9092; neighbours 7 O at 2.36–2.53 Å, 2 Se at 2.98 Å
Sm ×2 at 0.0471 0.7500 0.6602; neighbours 3 O at 2.29–2.37 Å, 4 Se at 2.95–3.12 Å
Ti ×2 at 0.8087 0.7500 0.1017; neighbours 6 O at 1.77–2.63 Å
Ti ×2 at 0.3160 0.2500 0.2703; neighbours 5 O at 1.79–2.03 Å, 1 Ti at 2.88 Å, 1 Se at 2.98 Å
Ti ×2 at 0.9551 0.7500 0.9143; neighbours 6 O at 1.92–2.09 Å, 3 Ti at 2.88 Å
Se ×2 at 0.3913 0.7500 0.7541; neighbours 1 Ti at 2.98 Å, 5 Sm at 2.98–3.12 Å
Se ×2 at 0.1634 0.7500 0.4818; neighbours 5 Sm at 2.95–3.02 Å
O ×2 at 0.6097 0.7500 0.0303; neighbours 1 Ti at 1.82 Å, 3 Sm at 2.36–2.49 Å
O ×2 at 0.8247 0.2500 0.0733; neighbours 3 Ti at 1.99–2.09 Å, 1 Sm at 2.52 Å
O ×2 at 0.7490 0.7500 0.8927; neighbours 3 Ti at 1.92–2.63 Å, 2 Sm at 2.53 Å
O ×2 at 0.8763 0.7500 0.7501; neighbours 2 Ti at 1.79–2.04 Å, 1 Sm at 2.37 Å
O ×2 at 0.5582 0.7500 0.5834; neighbours 1 Ti at 1.89 Å, 3 Sm at 2.35–2.40 Å
O ×2 at 0.3586 0.7500 0.2622; neighbours 2 Ti at 1.99 Å, 2 Sm at 2.41–2.50 Å
O ×2 at 0.9997 0.7500 0.0771; neighbours 4 Ti at 1.98–2.05 Å
O ×2 at 0.8757 0.7500 0.2443; neighbours 1 Ti at 1.77 Å, 2 Sm at 2.29 Å
Volume 233.8 Å³ per formula unit, formation energy -1197 kcal/mol

### Co2PrO6
Space group Pmn2_1 (No. 31), 18 atoms in the conventional cell
Cell: a = 7.223 Å, b = 5.245 Å, c = 4.962 Å
Pr ×2 at 0.0000 0.6717 0.0161; neighbours 12 O at 2.14–3.36 Å
Co ×4 at 0.2481 0.2335 0.9998; neighbours 6 O at 1.82–1.96 Å
O ×2 at 0.5000 0.2250 0.0985; neighbours 2 Co at 1.88 Å, 2 Pr at 2.14–2.94 Å
O ×4 at 0.1959 0.9496 0.1958; neighbours 2 Co at 1.82–1.83 Å, 2 Pr at 2.22–3.36 Å
O ×4 at 0.7981 0.4478 0.3068; neighbours 2 Co at 1.92–1.96 Å, 2 Pr at 2.36–2.47 Å
O ×2 at 0.5000 0.7320 0.3908; neighbours 2 Co at 1.88 Å, 2 Pr at 2.21–3.19 Å
Volume 94.0 Å³ per formula unit, formation energy -308 kcal/mol

### Sr4HfO6
Space group R-3c (No. 167), 66 atoms in the conventional cell
Cell: a = 9.886 Å, c = 12.078 Å
Sr ×18 at 0.0243 0.3333 0.5833; neighbours 8 O at 2.58–2.89 Å
Sr ×6 at 0.3333 0.6667 0.9167; neighbours 6 O at 2.47 Å
Hf ×6 at 0.3333 0.6667 0.6667; neighbours 6 O at 2.10 Å
O ×36 at 0.8236 0.3062 0.7315; neighbours 1 Hf at 2.10 Å, 5 Sr at 2.47–2.89 Å
Volume 170.4 Å³ per formula unit, formation energy -837 kcal/mol

### Mn7C3
Space group Pnma (No. 62), 40 atoms in the conventional cell
Cell: a = 4.497 Å, b = 6.872 Å, c = 11.842 Å
Mn ×8 at 0.2497 0.0677 0.9805; neighbours 4 C at 2.03–2.44 Å, 14 Mn at 2.47–3.73 Å
Mn ×8 at 0.0602 0.0651 0.1907; neighbours 3 C at 1.98–2.04 Å, 17 Mn at 2.50–3.72 Å
Mn ×4 at 0.2673 0.2500 0.7981; neighbours 4 C at 2.03–2.53 Å, 15 Mn at 2.50–3.72 Å
Mn ×4 at 0.2636 0.2500 0.5860; neighbours 3 C at 1.97 Å, 14 Mn at 2.51–3.71 Å
Mn ×4 at 0.0708 0.2500 0.3727; neighbours 3 C at 1.94–2.00 Å, 17 Mn at 2.50–3.73 Å
C ×8 at 0.0374 0.0296 0.6505; neighbours 8 Mn at 1.98–2.53 Å
C ×4 at 0.4672 0.2500 0.4383; neighbours 8 Mn at 1.94–2.44 Å
Volume 91.5 Å³ per formula unit, formation energy -15 kcal/mol

Crystal structures (±0.03 eV/atom)

CeO2
Space group P6_3mc (No. 186), 6 atoms in the conventional cell
Cell: a = 3.689 Å, c = 6.780 Å
Ce ×2 at 0.3333 0.6667 0.3457
O ×2 at 0.3333 0.6667 0.7052
O ×2 at 0.0000 0.0000 0.4491
Volume 40.0 Å³ per formula unit, formation energy -3.575 eV/atom

---

Ag3Ba2AlO8
Space group C2 (No. 5), 28 atoms in the conventional cell
Cell: a = 5.514 Å, b = 5.520 Å, c = 13.352 Å, β = 96.12 °
Ba ×4 at 0.5399 0.9922 0.6604
Al ×2 at 0.5000 0.1170 0.0000
Ag ×4 at 0.1337 0.9474 0.8452
Ag ×2 at 0.5000 0.4923 0.5000
O ×4 at 0.4479 0.1360 0.8572
O ×4 at 0.2444 0.8766 0.9879
O ×4 at 0.7534 0.2409 0.5179
O ×4 at 0.0399 0.0021 0.6998
Volume 202.1 Å³ per formula unit, formation energy -1.414 eV/atom